Relaxed crystal structure (computed, ±0.05 eV/atom)

### MgEuHg2
Space group Fm-3m (No. 225), 16 atoms in the conventional cell
Cell: a = 7.302 Å
Eu ×4 at 0.0000 0.0000 0.0000; neighbours 8 Hg at 3.16 Å, 6 Mg at 3.65 Å
Mg ×4 at 0.5000 0.5000 0.5000; neighbours 8 Hg at 3.16 Å, 6 Eu at 3.65 Å
Hg ×8 at 0.7500 0.7500 0.7500; neighbours 4 Mg at 3.16 Å, 4 Eu at 3.16 Å
Volume 97.3 Å³ per formula unit, formation energy -0.503 eV/atom
Same arrangement of atoms: Be2PdAu, HoLuZn2, SmTmHg2, PmYAl2